Crystal structures (computed, machine-learned potential, ±0.03 eV/atom)

W3O
Space group P1 (No. 1), 8 atoms in the conventional cell
Cell: a = 4.641 Å, b = 4.956 Å, c = 5.446 Å, α = 84.10 °, β = 81.96 °, γ = 62.10 °
W ×1 at 0.5142 0.9309 0.2046; neighbours 1 O at 2.01 Å, 5 W at 2.55–2.90 Å
W ×1 at 0.8575 0.2452 0.4745; neighbours 2 O at 2.09–2.12 Å, 5 W at 2.66–2.88 Å
W ×1 at 0.7668 0.3713 0.9505; neighbours 2 O at 2.06–2.14 Å, 6 W at 2.66–2.88 Å
W ×1 at 0.5149 0.9178 0.6734; neighbours 1 O at 2.01 Å, 6 W at 2.55–2.90 Å
W ×1 at 0.1849 0.6222 0.4006; neighbours 2 O at 2.17–2.23 Å, 6 W at 2.69–2.88 Å
W ×1 at 0.0980 0.7313 0.9144; neighbours 2 O at 2.09–2.20 Å, 8 W at 2.65–2.88 Å
O ×1 at 0.4400 0.3435 0.7255; neighbours 5 W at 2.01–2.23 Å
O ×1 at 0.1237 0.3378 0.1564; neighbours 5 W at 2.01–2.20 Å
Volume 54.7 Å³ per formula unit, formation energy -0.068 eV/atom

LiMg3P3O11
Space group Pnma (No. 62), 72 atoms in the conventional cell
Cell: a = 9.016 Å, b = 10.549 Å, c = 8.247 Å
Li ×4 at 0.8109 0.7500 0.0226; neighbours 4 O at 1.86–2.36 Å
Mg ×8 at 0.5447 0.0904 0.8593; neighbours 6 O at 1.98–2.20 Å
Mg ×4 at 0.0000 0.0000 0.0000; neighbours 6 O at 1.95–2.15 Å
P ×8 at 0.7125 0.1088 0.2135; neighbours 4 O at 1.50–1.61 Å
P ×4 at 0.6494 0.7500 0.2893; neighbours 4 O at 1.52–1.55 Å
O ×8 at 0.8519 0.0290 0.2003; neighbours 1 P at 1.52 Å, 2 Mg at 2.04–2.15 Å
O ×4 at 0.8910 0.2500 0.6066; neighbours 1 P at 1.55 Å, 1 Li at 1.95 Å, 2 Mg at 2.20 Å
O ×8 at 0.9239 0.1318 0.8562; neighbours 1 P at 1.52 Å, 2 Mg at 1.95–2.13 Å
O ×8 at 0.6509 0.1156 0.3827; neighbours 1 P at 1.50 Å, 1 Li at 1.86 Å, 1 Mg at 2.07 Å
O ×4 at 0.8184 0.7500 0.3085; neighbours 1 P at 1.53 Å, 2 Mg at 2.13 Å, 1 Li at 2.36 Å
O ×8 at 0.5993 0.0630 0.0892; neighbours 1 P at 1.53 Å, 2 Mg at 1.98–2.12 Å
O ×4 at 0.7605 0.2500 0.1616; neighbours 2 P at 1.61 Å
Volume 196.1 Å³ per formula unit, formation energy -2.916 eV/atom

Li3CuS3
Space group P4_2/mnm (No. 136), 28 atoms in the conventional cell
Cell: a = 10.514 Å, c = 4.534 Å
Li ×8 at 0.8954 0.6117 0.5000; neighbours 4 S at 2.35–2.91 Å
Li ×4 at 0.6652 0.6652 0.0000; neighbours 4 S at 2.38–2.52 Å
Cu ×4 at 0.3838 0.6162 0.5000; neighbours 4 S at 2.20–2.23 Å
S ×4 at 0.5919 0.5919 0.5000; neighbours 2 Cu at 2.20 Å, 2 Li at 2.52 Å
S ×8 at 0.1717 0.6081 0.5000; neighbours 1 Cu at 2.23 Å, 5 Li at 2.35–2.91 Å
Volume 125.3 Å³ per formula unit, formation energy -0.954 eV/atom

Li2Cr3O6
Space group Fddd (No. 70), 88 atoms in the conventional cell, origin choice 2
Cell: a = 5.521 Å, b = 8.788 Å, c = 16.370 Å
Li ×16 at 0.1250 0.1250 0.4554; neighbours 6 O at 1.92–2.42 Å
Cr ×8 at 0.1250 0.1250 0.6250; neighbours 6 O at 1.91–1.94 Å
Cr ×16 at 0.3750 0.8750 0.5399; neighbours 6 O at 1.98 Å
O ×16 at 0.6250 0.8463 0.6250; neighbours 2 Li at 1.92 Å, 3 Cr at 1.94–1.98 Å
O ×32 at 0.1130 0.8999 0.2916; neighbours 3 Cr at 1.91–1.98 Å, 2 Li at 1.94–2.42 Å
Volume 99.3 Å³ per formula unit, formation energy -2.231 eV/atom


Crystal structure (±0.03 eV per atom)

### Bi5O7F
Space group P2_1/c (No. 14), 52 atoms in the conventional cell
Cell: a = 6.720 Å, b = 12.309 Å, c = 13.304 Å, β = 118.92 °
Bi ×4 at 0.9979 0.2504 0.5827
Bi ×4 at 0.6558 0.2644 0.2355
Bi ×4 at 0.3226 0.2317 0.9233
Bi ×4 at 0.3201 0.5215 0.0741
Bi ×4 at 0.6423 0.4774 0.3931
O ×4 at 0.9989 0.1028 0.5111
O ×4 at 0.4633 0.8951 0.9954
O ×4 at 0.8961 0.3400 0.4345
O ×4 at 0.3919 0.6690 0.0039
O ×4 at 0.5638 0.8491 0.2177
O ×4 at 0.6188 0.0973 0.2739
O ×4 at 0.6735 0.7394 0.4132
F ×4 at 0.2672 0.5324 0.7655
Volume 240.8 Å³ per formula unit, formation energy -16.23 eV per formula unit